## Relaxed crystal structures (calculated, machine-learned potential, ±0.7 kcal/mol per atom)

### CsPO3
Space group P2_1/c (No. 14), 20 atoms in the conventional cell
Cell: a = 6.743 Å, b = 4.281 Å, c = 13.649 Å, β = 113.38 °
Cs ×4 at 0.6843 0.6342 0.4092; neighbours 12 O at 3.03–4.04 Å
P ×4 at 0.1317 0.9976 0.3181; neighbours 4 O at 1.48–1.61 Å
O ×4 at 0.6660 0.6424 0.1788; neighbours 1 P at 1.48 Å, 4 Cs at 3.03–3.85 Å
O ×4 at 0.0620 0.7488 0.2216; neighbours 2 P at 1.61 Å, 4 Cs at 3.36–4.04 Å
O ×4 at 0.1254 0.8513 0.4153; neighbours 1 P at 1.48 Å, 4 Cs at 3.04–3.91 Å
Volume 90.4 Å³ per formula unit, formation energy −297 kcal/mol

---

### CsPO4
Space group C2 (No. 5), 24 atoms in the conventional cell
Cell: a = 14.042 Å, b = 5.592 Å, c = 5.802 Å, β = 105.18 °
Cs ×4 at 0.6392 0.6562 0.4030; neighbours 11 O at 3.04–3.57 Å
P ×4 at 0.6151 0.1307 0.9311; neighbours 4 O at 1.47–1.65 Å
O ×4 at 0.5192 0.3110 0.8915; neighbours 1 O at 1.49 Å, 1 P at 1.65 Å, 2 Cs at 3.10–3.57 Å
O ×4 at 0.6516 0.1943 0.7140; neighbours 1 P at 1.52 Å, 3 Cs at 3.13–3.49 Å
O ×4 at 0.5767 0.8789 0.8521; neighbours 1 P at 1.53 Å, 3 Cs at 3.21–3.33 Å
O ×4 at 0.6787 0.1578 0.1757; neighbours 1 P at 1.47 Å, 3 Cs at 3.04–3.21 Å
Volume 109.9 Å³ per formula unit, formation energy −252 kcal/mol

---

### CsPO4
Space group P2_1/m (No. 11), 12 atoms in the conventional cell
Cell: a = 5.725 Å, b = 5.598 Å, c = 6.267 Å, β = 95.04 °
Cs ×2 at 0.4974 0.7500 0.2335; neighbours 13 O at 2.99–3.76 Å
P ×2 at 0.9940 0.2500 0.2673; neighbours 4 O at 1.47–1.65 Å
O ×2 at 0.1653 0.2500 0.1054; neighbours 1 P at 1.47 Å, 3 Cs at 2.99–3.44 Å
O ×2 at 0.7367 0.2500 0.2280; neighbours 1 P at 1.47 Å, 4 Cs at 3.08–3.74 Å
O ×4 at 0.0816 0.0203 0.4178; neighbours 1 O at 1.47 Å, 1 P at 1.65 Å, 3 Cs at 3.13–3.76 Å
Volume 100.0 Å³ per formula unit, formation energy −272 kcal/mol

## Relaxed crystal structures (±3 kJ/mol per atom)

### CsPbPO4
Space group Pnma (No. 62), 28 atoms in the conventional cell
Cell: a = 9.871 Å, b = 5.619 Å, c = 8.947 Å
Cs ×4 at 0.0227 0.2500 0.6462; neighbours 10 O at 2.94–3.80 Å
P ×4 at 0.8356 0.2500 0.0893; neighbours 4 O at 1.53–1.55 Å
Pb ×4 at 0.1582 0.2500 0.0925; neighbours 7 O at 2.32–3.03 Å
O ×4 at 0.9444 0.2500 0.9636; neighbours 1 P at 1.55 Å, 3 Pb at 2.41–3.03 Å, 1 Cs at 2.94 Å
O ×4 at 0.9031 0.2500 0.2428; neighbours 1 P at 1.53 Å, 2 Pb at 2.83–2.85 Å, 3 Cs at 3.07–3.80 Å
O ×8 at 0.7461 0.4747 0.0697; neighbours 1 P at 1.55 Å, 1 Pb at 2.32 Å, 3 Cs at 3.15–3.75 Å
Volume 124.1 Å³ per formula unit, formation energy -1519 kJ/mol

### Cs2Pd3P4O14
Space group Cmc2_1 (No. 36), 92 atoms in the conventional cell
Cell: a = 7.600 Å, b = 14.072 Å, c = 14.170 Å
Cs ×4 at 0.5000 0.5709 0.9102; neighbours 12 O at 3.10–3.85 Å
Cs ×4 at 0.5000 0.7126 0.1735; neighbours 12 O at 3.06–4.00 Å
P ×8 at 0.1862 0.5182 0.7083; neighbours 4 O at 1.51–1.61 Å
P ×8 at 0.6860 0.7157 0.4462; neighbours 4 O at 1.50–1.61 Å
Pd ×4 at 0.5000 0.6115 0.6021; neighbours 4 O at 1.99 Å
Pd ×4 at 0.5000 0.8802 0.8381; neighbours 4 O at 1.99 Å
Pd ×4 at 0.5000 0.8746 0.5693; neighbours 4 O at 2.00 Å
O ×4 at 0.0000 0.5711 0.6970; neighbours 2 P at 1.61 Å, 1 Cs at 3.06 Å
O ×8 at 0.7004 0.9461 0.6288; neighbours 1 P at 1.52 Å, 1 Pd at 2.01 Å, 2 Cs at 3.25–3.85 Å
O ×8 at 0.6895 0.9736 0.8063; neighbours 1 P at 1.52 Å, 1 Pd at 2.00 Å, 2 Cs at 3.10–4.00 Å
O ×8 at 0.3204 0.5970 0.7037; neighbours 1 P at 1.51 Å, 1 Pd at 1.99 Å, 2 Cs at 3.25–3.65 Å
O ×4 at 0.5000 0.7201 0.3918; neighbours 2 P at 1.61 Å, 1 Cs at 3.09 Å
O ×8 at 0.8207 0.7186 0.3685; neighbours 1 P at 1.50 Å, 1 Pd at 1.99 Å, 2 Cs at 3.31–3.69 Å
O ×8 at 0.6979 0.8053 0.5062; neighbours 1 P at 1.52 Å, 1 Pd at 2.00 Å, 2 Cs at 3.19–3.31 Å
O ×8 at 0.6880 0.6244 0.5036; neighbours 1 P at 1.52 Å, 1 Pd at 2.01 Å, 1 Cs at 3.37 Å
Volume 378.8 Å³ per formula unit, formation energy -4509 kJ/mol

### CsPrP4O12
Space group P2_1 (No. 4), 36 atoms in the conventional cell
Cell: a = 7.144 Å, b = 9.193 Å, c = 8.766 Å, β = 99.49 °
Cs ×2 at 0.1737 0.6679 0.6769; neighbours 11 O at 3.01–3.92 Å
Pr ×2 at 0.2983 0.5040 0.1968; neighbours 8 O at 2.37–2.55 Å
P ×2 at 0.1445 0.1317 0.0436; neighbours 4 O at 1.48–1.59 Å
P ×2 at 0.5601 0.3972 0.8728; neighbours 4 O at 1.48–1.61 Å
P ×2 at 0.8074 0.5769 0.2735; neighbours 4 O at 1.48–1.60 Å
P ×2 at 0.5830 0.7767 0.4311; neighbours 4 O at 1.47–1.61 Å
O ×2 at 0.3455 0.7548 0.0935; neighbours 1 P at 1.48 Å, 1 Pr at 2.52 Å, 1 Cs at 3.74 Å
O ×2 at 0.7073 0.5241 0.8593; neighbours 2 P at 1.59 Å
O ×2 at 0.7760 0.6631 0.1129; neighbours 2 P at 1.59 Å
O ×2 at 0.0398 0.5549 0.9905; neighbours 1 P at 1.48 Å, 1 Pr at 2.41 Å, 1 Cs at 3.23 Å
O ×2 at 0.0090 0.5324 0.3177; neighbours 1 P at 1.49 Å, 1 Pr at 2.49 Å, 2 Cs at 3.41–3.60 Å
O ×2 at 0.5452 0.9019 0.3039; neighbours 2 P at 1.59 Å, 1 Cs at 3.15 Å
O ×2 at 0.5760 0.1706 0.5905; neighbours 1 P at 1.48 Å, 1 Pr at 2.46 Å, 1 Cs at 3.17 Å
O ×2 at 0.6390 0.8476 0.5818; neighbours 1 P at 1.47 Å, 1 Pr at 2.40 Å, 1 Cs at 3.92 Å
O ×2 at 0.4210 0.4506 0.9675; neighbours 1 P at 1.48 Å, 1 Pr at 2.37 Å, 1 Cs at 3.48 Å
O ×2 at 0.2263 0.2038 0.6100; neighbours 2 P at 1.59–1.61 Å, 1 Cs at 3.50 Å
O ×2 at 0.8463 0.7689 0.8679; neighbours 1 P at 1.48 Å, 1 Pr at 2.42 Å, 1 Cs at 3.23 Å
O ×2 at 0.3448 0.9662 0.7337; neighbours 1 P at 1.48 Å, 1 Pr at 2.55 Å, 1 Cs at 3.01 Å
Volume 283.9 Å³ per formula unit, formation energy -4821 kJ/mol